Mixtures of solids and their lowest-energy products at 0 K (computed)

3 BeTe + 2 Ce ⟶ 3 Be + Ce2Te3   -126 ± 7 kcal/mol
PaBr5 + Os: no products of lower energy found
Ag2Te + Cr2Te3: no products of lower energy found